Crystal structures (computed, from a machine-learned potential, ±0.03 eV/atom)

CrCdTe2
Space group P-4m2 (No. 115), 4 atoms in the conventional cell
Cell: a = 4.909 Å, c = 5.036 Å
Cr ×1 at 0.5000 0.5000 0.0000; neighbours 4 Te at 2.68 Å
Cd ×1 at 0.0000 0.0000 0.5000; neighbours 4 Te at 2.85 Å
Te ×2 at 0.5000 0.0000 0.7875; neighbours 2 Cr at 2.68 Å, 2 Cd at 2.85 Å
Volume 121.3 Å³ per formula unit, formation energy -0.244 eV/atom

---

CrCd3Te4
Space group P-43m (No. 215), 8 atoms in the conventional cell
Cell: a = 6.422 Å
Cr ×1 at 0.0000 0.0000 0.0000; neighbours 4 Te at 2.72 Å
Cd ×3 at 0.5000 0.5000 0.0000; neighbours 4 Te at 2.80 Å
Te ×4 at 0.7554 0.7554 0.2446; neighbours 1 Cr at 2.72 Å, 3 Cd at 2.80 Å
Volume 264.9 Å³ per formula unit, formation energy -0.361 eV/atom


Crystal structures (±0.05 eV per atom)

### CsCdDySe3
Space group Cmcm (No. 63), 24 atoms in the conventional cell
Cell: a = 4.242 Å, b = 15.736 Å, c = 11.028 Å
Cs ×4 at 0.5000 0.2564 0.2500; neighbours 8 Se at 3.58–3.78 Å
Dy ×4 at 0.0000 0.5000 0.5000; neighbours 6 Se at 2.89–2.92 Å
Cd ×4 at 0.5000 0.4588 0.7500; neighbours 4 Se at 2.58–2.66 Å
Se ×4 at 0.0000 0.4395 0.2500; neighbours 2 Cd at 2.66 Å, 2 Dy at 2.92 Å, 2 Cs at 3.58 Å
Se ×8 at 0.5000 0.3796 0.5447; neighbours 1 Cd at 2.58 Å, 2 Dy at 2.89 Å, 3 Cs at 3.77–3.78 Å
Volume 184.0 Å³ per formula unit, formation energy -9.67 eV per formula unit

---

### CsErCdTe3
Space group Cmcm (No. 63), 24 atoms in the conventional cell
Cell: a = 4.444 Å, b = 16.647 Å, c = 11.631 Å
Cs ×4 at 0.5000 0.2507 0.2500; neighbours 8 Te at 3.79–4.00 Å, 3 Cd at 4.14–4.83 Å, 2 Cs at 4.44 Å, 2 Er at 5.09 Å
Er ×4 at 0.0000 0.5000 0.0000; neighbours 6 Te at 3.07–3.10 Å, 4 Cd at 3.72 Å, 2 Er at 4.44 Å, 2 Cs at 5.09 Å
Cd ×4 at 0.5000 0.4592 0.7500; neighbours 4 Te at 2.77–2.83 Å, 4 Er at 3.72 Å, 3 Cs at 4.14–4.83 Å
Te ×8 at 0.0000 0.1239 0.0436; neighbours 1 Cd at 2.77 Å, 2 Er at 3.07 Å, 3 Cs at 3.89–4.00 Å
Te ×4 at 0.5000 0.0647 0.7500; neighbours 2 Cd at 2.83 Å, 2 Er at 3.10 Å, 2 Cs at 3.79 Å
Volume 215.1 Å³ per formula unit, formation energy -7.76 eV per formula unit

---

### Cs2CdHg
Space group Imm2 (No. 44), 8 atoms in the conventional cell
Cell: a = 4.890 Å, b = 10.923 Å, c = 7.282 Å
Cs ×4 at 0.0000 0.6893 0.3269; neighbours 3 Hg at 3.70–3.86 Å, 4 Cd at 4.13–4.25 Å, 7 Cs at 4.14–4.89 Å
Cd ×2 at 0.0000 0.5000 0.8176; neighbours 2 Hg at 2.89 Å, 8 Cs at 4.13–4.25 Å
Hg ×2 at 0.5000 0.5000 0.0304; neighbours 2 Cd at 2.89 Å, 6 Cs at 3.70–3.86 Å
Volume 194.5 Å³ per formula unit, formation energy -0.23 eV per formula unit

---

### CsHoCdTe3
Space group Cmcm (No. 63), 24 atoms in the conventional cell
Cell: a = 4.456 Å, b = 16.636 Å, c = 11.655 Å
Cs ×4 at 0.5000 0.2492 0.2500; neighbours 8 Te at 3.79–4.01 Å, 3 Cd at 4.15–4.82 Å, 2 Cs at 4.46 Å, 2 Ho at 5.09 Å
Ho ×4 at 0.0000 0.0000 0.0000; neighbours 6 Te at 3.08–3.11 Å, 4 Cd at 3.73 Å, 2 Ho at 4.46 Å, 2 Cs at 5.09 Å
Cd ×4 at 0.5000 0.0406 0.7500; neighbours 4 Te at 2.77–2.84 Å, 4 Ho at 3.73 Å, 3 Cs at 4.15–4.82 Å
Te ×8 at 0.5000 0.1243 0.5442; neighbours 1 Cd at 2.77 Å, 2 Ho at 3.08 Å, 3 Cs at 3.89–4.01 Å
Te ×4 at 0.0000 0.0649 0.2500; neighbours 2 Cd at 2.84 Å, 2 Ho at 3.11 Å, 2 Cs at 3.79 Å
Volume 216.0 Å³ per formula unit, formation energy -7.76 eV per formula unit